# Relaxed crystal structure (computed, ±0.7 kcal/mol per atom)

MgCr4O12
Space group P-1 (No. 2), 17 atoms in the conventional cell
Cell: a = 5.437 Å, b = 5.454 Å, c = 8.123 Å, α = 91.04 °, β = 96.79 °, γ = 90.72 °
Mg ×1 at 0.5000 0.0000 0.5000; neighbours 6 O at 2.05–2.10 Å
Cr ×2 at 0.7005 0.7669 0.1422; neighbours 4 O at 1.59–1.85 Å
Cr ×2 at 0.9770 0.2606 0.3025; neighbours 4 O at 1.61–1.69 Å
O ×2 at 0.5056 0.8159 0.2762; neighbours 1 Cr at 1.63 Å, 1 Mg at 2.06 Å
O ×2 at 0.5919 0.7339 0.9530; neighbours 1 Cr at 1.59 Å
O ×2 at 0.7940 0.2224 0.4424; neighbours 1 Cr at 1.61 Å, 1 Mg at 2.10 Å
O ×2 at 0.9249 0.0262 0.1645; neighbours 2 Cr at 1.68–1.85 Å
O ×2 at 0.7392 0.7488 0.6105; neighbours 1 Cr at 1.62 Å, 1 Mg at 2.05 Å
O ×2 at 0.9300 0.5309 0.2066; neighbours 2 Cr at 1.69–1.84 Å
Volume 239.1 Å³ per formula unit, formation energy -693 kcal/mol


# Relaxed crystal structure (±1.2 kcal/mol per atom)

MgCe5
Space group Cm (No. 8), 12 atoms in the conventional cell
Cell: a = 12.946 Å, b = 3.513 Å, c = 8.477 Å, β = 106.49 °
Ce ×2 at 0.9951 0.0000 0.0182; neighbours 2 Mg at 3.39 Å, 13 Ce at 3.47–4.94 Å
Ce ×2 at 0.6778 0.0000 0.3325; neighbours 3 Mg at 3.39–3.64 Å, 13 Ce at 3.49–5.04 Å
Ce ×2 at 0.5491 0.5000 0.5916; neighbours 2 Mg at 3.38 Å, 14 Ce at 3.48–5.03 Å
Ce ×2 at 0.8381 0.5000 0.6734; neighbours 14 Ce at 3.48–5.03 Å, 1 Mg at 3.61 Å
Ce ×2 at 0.7175 0.0000 0.9417; neighbours 16 Ce at 3.47–5.04 Å, 2 Mg at 3.53 Å
Mg ×2 at 0.8884 0.5000 0.2759; neighbours 10 Ce at 3.38–3.64 Å, 2 Mg at 3.51 Å
Volume 184.8 Å³ per formula unit, formation energy 0 kcal/mol